## Lowest-energy products of mixtures of solids, 0 K (calculated)

ZrO2 + Mn: no products of lower energy found

HBr + AuBr3: no products of lower energy found

2 BiBr3 + 3 Fe = 2 Bi + 3 FeBr2
Formation energies (eV): BiBr3 -2.702; Fe 0.000; Bi 0.000; FeBr2 -2.426.
ΔE = 2×(0.000) + 3×(-2.426) − 2×(-2.702) − 3×(0.000) ≈ -1.87 ± 0.2 eV